# Crystal structures (computed, ±5 kJ/mol per atom)

### RuH6CNI3
Space group P1 (No. 1), 48 atoms in the conventional cell
Cell: a = 7.736 Å, b = 7.746 Å, c = 12.570 Å, α = 91.95 °, β = 91.96 °, γ = 91.27 °
H ×1 at 0.3544 0.1305 0.2443
H ×1 at 0.5600 0.1105 0.3117
H ×1 at 0.4436 0.9131 0.1153
H ×1 at 0.6340 0.9004 0.1793
H ×1 at 0.5817 0.0791 0.1206
H ×1 at 0.9064 0.5659 0.3158
H ×1 at 0.0690 0.4063 0.3115
H ×1 at 0.9347 0.5959 0.1261
H ×1 at 0.0865 0.4491 0.1229
H ×1 at 0.1211 0.6350 0.1901
H ×1 at 0.8666 0.3635 0.7440
H ×1 at 0.9089 0.5640 0.8143
H ×1 at 0.0950 0.4374 0.6257
H ×1 at 0.1349 0.6215 0.6918
H ×1 at 0.9477 0.5886 0.6255
H ×1 at 0.4374 0.9062 0.8042
H ×1 at 0.6163 0.0556 0.8101
H ×1 at 0.4149 0.9446 0.6140
H ×1 at 0.5823 0.0811 0.6195
H ×1 at 0.4045 0.1340 0.6793
H ×1 at 0.0689 0.4017 0.8149
H ×1 at 0.8659 0.3651 0.2438
H ×1 at 0.4080 0.9338 0.3056
H ×1 at 0.6326 0.8510 0.7415
Ru ×1 at 0.9979 0.0051 0.9198
Ru ×1 at 0.5069 0.4951 0.4196
Ru ×1 at 0.9927 0.9958 0.4740
Ru ×1 at 0.4975 0.4914 0.9738
C ×1 at 0.5474 0.9554 0.7621
C ×1 at 0.9624 0.4635 0.2679
C ×1 at 0.9654 0.4594 0.7687
C ×1 at 0.4581 0.0438 0.2639
I ×1 at 0.0354 0.0001 0.7006
I ×1 at 0.5003 0.5332 0.2005
I ×1 at 0.9669 0.9746 0.2616
I ×1 at 0.4766 0.4651 0.7615
I ×1 at 0.2699 0.2252 0.9969
I ×1 at 0.7255 0.7689 0.4962
I ×1 at 0.2396 0.7302 0.9702
I ×1 at 0.7725 0.2694 0.4918
I ×1 at 0.7429 0.7571 0.9768
I ×1 at 0.2581 0.2424 0.4770
I ×1 at 0.7700 0.2695 0.9921
I ×1 at 0.2314 0.7384 0.4709
N ×1 at 0.4832 0.0326 0.6628
N ×1 at 0.0303 0.5401 0.1710
N ×1 at 0.0398 0.5312 0.6722
N ×1 at 0.5331 0.9801 0.1638
Volume 188.0 Å³ per formula unit, formation energy -154 kJ/mol

### CH4IN2S
Space group P-1 (No. 2), 36 atoms in the conventional cell
Cell: a = 5.762 Å, b = 8.861 Å, c = 12.535 Å, α = 73.99 °, β = 82.39 °, γ = 85.03 °
H ×2 at 0.2260 0.3319 0.2427
H ×2 at 0.7560 0.6027 0.2418
H ×2 at 0.2565 0.7042 0.0180
H ×2 at 0.8240 0.2951 0.4911
H ×2 at 0.6184 0.1967 0.6835
H ×2 at 0.6633 0.1213 0.7202
H ×2 at 0.8101 0.8461 0.1294
H ×2 at 0.4989 0.2113 0.3567
C ×2 at 0.5468 0.8087 0.0614
C ×2 at 0.1606 0.1839 0.4452
S ×2 at 0.9245 0.6690 0.2767
S ×2 at 0.4408 0.3764 0.1928
I ×1 at 0.5000 0.5000 0.5000
I ×1 at 0.0000 0.5000 0.0000
I ×2 at 0.1717 0.9332 0.7626
N ×2 at 0.3858 0.7610 0.0368
N ×2 at 0.9771 0.2363 0.4722
N ×2 at 0.9232 0.8419 0.1886
N ×2 at 0.6046 0.2606 0.2843
Volume 152.2 Å³ per formula unit, formation energy 296 kJ/mol

### CH4IN2S
Space group C2/c (No. 15), 72 atoms in the conventional cell
Cell: a = 21.708 Å, b = 5.224 Å, c = 9.588 Å, β = 113.59 °
H ×8 at 0.8127 0.8882 0.3106
H ×8 at 0.8809 0.8842 0.4871
H ×8 at 0.9472 0.5273 0.5655
H ×8 at 0.9398 0.2854 0.4339
C ×8 at 0.8703 0.5676 0.3573
S ×8 at 0.8271 0.4058 0.1889
I ×4 at 0.7500 0.7500 0.0000
I ×4 at 0.5000 0.4583 0.7500
N ×8 at 0.8527 0.7963 0.3875
N ×8 at 0.9219 0.4478 0.4615
Volume 124.5 Å³ per formula unit, formation energy -163 kJ/mol

* * *

# Crystal structure (±0.05 eV per atom)

### C3H18I9N9Sb2
Space group Cmcm (No. 63), 164 atoms in the conventional cell
Cell: a = 11.174 Å, b = 13.003 Å, c = 20.374 Å
Sb ×8; neighbours 6 I at 2.84–3.24 Å
H ×8; neighbours 1 N at 1.01 Å
H ×16; neighbours 1 N at 1.01 Å
H ×16; neighbours 1 N at 1.01 Å
H ×16; neighbours 1 N at 1.01 Å
H ×8; neighbours 1 N at 1.01 Å
H ×8; neighbours 1 N at 1.01 Å
C ×8; neighbours 3 N at 1.33 Å
C ×4; neighbours 3 N at 1.33 Å
I ×8; neighbours 2 Sb at 3.18 Å
I ×4; neighbours 2 Sb at 3.24 Å
I ×16; neighbours 1 Sb at 2.88 Å
I ×8; neighbours 1 Sb at 2.84 Å
N ×4; neighbours 2 H at 1.01 Å, 1 C at 1.33 Å
N ×16; neighbours 2 H at 1.01 Å, 1 C at 1.33 Å
N ×8; neighbours 2 H at 1.01 Å, 1 C at 1.33 Å
N ×8; neighbours 2 H at 1.01 Å, 1 C at 1.33 Å
Volume 740.1 Å³ per formula unit, formation energy -12.68 eV per formula unit